## Relaxed crystal structure (computed, ±0.05 eV per atom)

CaHgSn
Space group P-6m2 (No. 187), 3 atoms in the conventional cell
Cell: a = 4.857 Å, c = 3.714 Å
Ca ×1; neighbours 6 Hg at 3.36 Å, 6 Sn at 3.36 Å, 2 Ca at 3.71 Å
Sn ×1; neighbours 3 Hg at 2.80 Å, 6 Ca at 3.36 Å
Hg ×1; neighbours 3 Sn at 2.80 Å, 6 Ca at 3.36 Å
Volume 75.9 Å³ per formula unit, formation energy -1.51 eV per formula unit


## Relaxed crystal structure (±0.03 eV per atom)

Li9Co5Mn2O16
Space group P2/m (No. 10), 32 atoms in the conventional cell
Cell: a = 5.772 Å, b = 2.837 Å, c = 16.586 Å, β = 90.59 °
Li ×2; neighbours 6 O at 1.90–2.21 Å
Li ×1; neighbours 6 O at 1.99–2.34 Å
Li ×2; neighbours 6 O at 2.06–2.32 Å
Li ×2; neighbours 6 O at 1.93–2.31 Å
Li ×1; neighbours 6 O at 2.04–2.12 Å
Li ×1; neighbours 6 O at 2.06–2.14 Å
Mn ×2; neighbours 6 O at 1.89–1.93 Å
Co ×2; neighbours 6 O at 1.77–2.41 Å
Co ×2; neighbours 6 O at 1.86–1.99 Å
Co ×1; neighbours 6 O at 2.03–2.13 Å
O ×2; neighbours 2 Mn at 1.91 Å, 3 Li at 2.13 Å, 1 Co at 2.13 Å
O ×2; neighbours 3 Co at 1.86–2.05 Å, 3 Li at 2.14–2.34 Å
O ×2; neighbours 4 Li at 1.90–2.14 Å, 2 Co at 1.96 Å
O ×2; neighbours 1 Mn at 1.89 Å, 2 Co at 1.95 Å, 3 Li at 2.21–2.32 Å
O ×2; neighbours 1 Co at 1.77 Å, 5 Li at 1.99–2.09 Å
O ×2; neighbours 3 Co at 1.89–2.41 Å, 3 Li at 1.93–2.09 Å
O ×2; neighbours 2 Mn at 1.93 Å, 1 Co at 1.99 Å, 3 Li at 2.12–2.14 Å
O ×2; neighbours 1 Mn at 1.91 Å, 2 Co at 2.03 Å, 3 Li at 2.04–2.31 Å
Volume 271.6 Å³ per formula unit, formation energy -57.38 eV per formula unit